Relaxed crystal structures (computed, from a machine-learned potential, ±0.03 eV/atom)

### MgTi3O6
Space group Imm2 (No. 44), 20 atoms in the conventional cell
Cell: a = 2.919 Å, b = 12.179 Å, c = 5.536 Å
Mg ×2 at 0.0000 0.5000 0.6731
Ti ×4 at 0.5000 0.2849 0.4243
Ti ×2 at 0.0000 0.5000 0.1613
O ×4 at 0.5000 0.1683 0.1546
O ×4 at 0.0000 0.3381 0.1872
O ×2 at 0.5000 0.5000 0.9269
O ×2 at 0.5000 0.5000 0.4136
Volume 98.4 Å³ per formula unit, formation energy -3.112 eV/atom

### MgTi2O5
Space group P2_1 (No. 4), 48 atoms in the conventional cell
Cell: a = 5.191 Å, b = 9.929 Å, c = 10.518 Å, β = 96.34 °
Mg ×2 at 0.3395 0.7488 0.7330
Mg ×2 at 0.2308 0.5663 0.9521
Mg ×2 at 0.0108 0.7496 0.3976
Ti ×2 at 0.4449 0.4407 0.7099
Ti ×2 at 0.4434 0.0622 0.7110
Ti ×2 at 0.3232 0.2468 0.9359
Ti ×2 at 0.2238 0.9372 0.9573
Ti ×2 at 0.1090 0.4315 0.3773
Ti ×2 at 0.1011 0.0662 0.3762
O ×2 at 0.5879 0.8862 0.6820
O ×2 at 0.5963 0.6146 0.6845
O ×2 at 0.2868 0.2515 0.7490
O ×2 at 0.1402 0.9318 0.7737
O ×2 at 0.1480 0.5661 0.7637
O ×2 at 0.5205 0.4288 0.8943
O ×2 at 0.5116 0.0706 0.8919
O ×2 at 0.4048 0.7574 0.9293
O ×2 at 0.0701 0.3759 0.9833
O ×2 at 0.0994 0.1161 0.9847
O ×2 at 0.2636 0.6138 0.3491
O ×2 at 0.2613 0.8875 0.3516
O ×2 at 0.9695 0.2522 0.4085
O ×2 at 0.8086 0.9351 0.4380
O ×2 at 0.8199 0.5632 0.4343
Volume 89.8 Å³ per formula unit, formation energy -3.267 eV/atom

### Mg2TiO4
Space group P4_122 (No. 91), 28 atoms in the conventional cell
Cell: a = 5.958 Å, c = 8.370 Å
Mg ×4 at 0.5000 0.7485 0.0000
Mg ×4 at 0.7523 0.7523 0.3750
Ti ×4 at 0.7367 0.0000 0.7500
O ×8 at 0.5268 0.7629 0.7521
O ×8 at 0.7610 0.9829 0.9834
Volume 74.3 Å³ per formula unit, formation energy -3.219 eV/atom
Same arrangement of atoms: Li2VF4, Li2TeO4